## Crystal structure (calculated, ±0.7 kcal/mol per atom)

### CaCdP2O7
Space group P-1 (No. 2), 22 atoms in the conventional cell
Cell: a = 6.590 Å, b = 6.618 Å, c = 6.639 Å, α = 84.28 °, β = 65.84 °, γ = 87.79 °
Ca ×2; neighbours 8 O at 2.34–2.90 Å
Cd ×2; neighbours 6 O at 2.26–2.33 Å
P ×2; neighbours 4 O at 1.50–1.59 Å
P ×2; neighbours 4 O at 1.51–1.62 Å
O ×2; neighbours 1 P at 1.52 Å, 1 Cd at 2.31 Å, 2 Ca at 2.47–2.90 Å
O ×2; neighbours 2 P at 1.59–1.62 Å
O ×2; neighbours 1 P at 1.52 Å, 1 Cd at 2.26 Å, 1 Ca at 2.34 Å
O ×2; neighbours 1 P at 1.50 Å, 2 Ca at 2.36–2.42 Å
O ×2; neighbours 1 P at 1.54 Å, 2 Cd at 2.31–2.33 Å, 1 Ca at 2.67 Å
O ×2; neighbours 1 P at 1.51 Å, 1 Cd at 2.26 Å, 1 Ca at 2.44 Å
O ×2; neighbours 1 P at 1.51 Å, 1 Cd at 2.29 Å, 1 Ca at 2.54 Å
Volume 131.5 Å³ per formula unit, formation energy -685 kcal/mol